# Relaxed crystal structure (calculated, ±0.03 eV/atom)

### Gd3Sc2Al3O12
Space group Ia-3d (No. 230), 160 atoms in the conventional cell
Cell: a = 12.383 Å
Gd ×24 at 0.6250 0.5000 0.7500
Sc ×16 at 0.5000 0.5000 0.5000
Al ×24 at 0.3750 0.0000 0.2500
O ×96 at 0.5938 0.6943 0.7824
Volume 237.3 Å³ per formula unit, formation energy -3.798 eV/atom
Same arrangement of atoms: Ca3Lu2Ge3O12, Mg3Cr2Ge3O12, Ca3Ga2Si3O12, Eu3Sc2Al3O12